Relaxed crystal structure (computed, ±0.7 kcal/mol per atom)

LuCrO3
Space group Pnma (No. 62), 20 atoms in the conventional cell
Cell: a = 5.490 Å, b = 7.446 Å, c = 5.151 Å
Lu ×4 at 0.9276 0.7500 0.0206; neighbours 9 O at 2.17–3.14 Å
Cr ×4 at 0.5000 0.0000 0.0000; neighbours 6 O at 1.97–1.99 Å
O ×4 at 0.4573 0.2500 0.1171; neighbours 2 Cr at 1.97 Å, 3 Lu at 2.17–3.14 Å
O ×8 at 0.1948 0.5591 0.1889; neighbours 2 Cr at 1.98 Å, 3 Lu at 2.22–2.63 Å
Volume 52.6 Å³ per formula unit, formation energy −370 kcal/mol

* * *

Relaxed crystal structures (±5 kJ/mol per atom)

### YLuCr2O8
Space group F222 (No. 22), 48 atoms in the conventional cell
Cell: a = 6.195 Å, b = 9.841 Å, c = 10.091 Å
Y ×4; neighbours 8 O at 2.28–2.40 Å
Lu ×4; neighbours 8 O at 2.27–2.37 Å
Cr ×4; neighbours 4 O at 1.70 Å
Cr ×4; neighbours 4 O at 1.70 Å
O ×16; neighbours 1 Cr at 1.70 Å, 1 Y at 2.28 Å, 1 Lu at 2.37 Å
O ×16; neighbours 1 Cr at 1.70 Å, 1 Lu at 2.27 Å, 1 Y at 2.40 Å
Volume 153.8 Å³ per formula unit, formation energy −3188 kJ/mol

### YLu3Cr4O16
Space group C222 (No. 21), 48 atoms in the conventional cell
Cell: a = 6.177 Å, b = 9.815 Å, c = 10.054 Å
Y ×2; neighbours 8 O at 2.29–2.39 Å
Lu ×2; neighbours 8 O at 2.25–2.38 Å
Lu ×4; neighbours 8 O at 2.25–2.38 Å
Cr ×2; neighbours 4 O at 1.70 Å
Cr ×2; neighbours 4 O at 1.70 Å
Cr ×4; neighbours 4 O at 1.70 Å
O ×8; neighbours 1 Cr at 1.70 Å, 1 Lu at 2.27 Å, 1 Y at 2.39 Å
O ×8; neighbours 1 Cr at 1.70 Å, 2 Lu at 2.25–2.38 Å
O ×8; neighbours 1 Cr at 1.70 Å, 1 Y at 2.29 Å, 1 Lu at 2.37 Å
O ×8; neighbours 1 Cr at 1.70 Å, 2 Lu at 2.25–2.38 Å
Volume 304.8 Å³ per formula unit, formation energy −6354 kJ/mol

### LuCr2Si2
Space group I4/mmm (No. 139), 10 atoms in the conventional cell
Cell: a = 3.834 Å, c = 10.585 Å
Lu ×2; neighbours 8 Si at 2.96 Å, 8 Cr at 3.27 Å, 4 Lu at 3.83 Å
Cr ×4; neighbours 4 Si at 2.41 Å, 4 Cr at 2.71 Å, 4 Lu at 3.27 Å
Si ×4; neighbours 1 Si at 2.37 Å, 4 Cr at 2.41 Å, 4 Lu at 2.96 Å
Volume 77.8 Å³ per formula unit, formation energy −228 kJ/mol

### Mg149Cr
Space group P-6m2 (No. 187), 150 atoms in the conventional cell
Cell: a = 15.881 Å, c = 15.527 Å
Mg ×6; neighbours 12 Mg at 3.16–3.22 Å
Mg ×6; neighbours 11 Mg at 3.10–3.22 Å, 1 Cr at 3.11 Å
Mg ×3; neighbours 12 Mg at 3.16–3.20 Å
Mg ×3; neighbours 12 Mg at 3.17 Å
Mg ×3; neighbours 12 Mg at 3.16–3.20 Å
Mg ×3; neighbours 12 Mg at 3.17–3.19 Å
Mg ×6; neighbours 1 Cr at 3.10 Å, 11 Mg at 3.10–3.21 Å
Mg ×12; neighbours 12 Mg at 3.16–3.20 Å
Mg ×6; neighbours 12 Mg at 3.17–3.19 Å
Mg ×2; neighbours 12 Mg at 3.17 Å
Mg ×12; neighbours 12 Mg at 3.17 Å
Mg ×6; neighbours 12 Mg at 3.17 Å
Mg ×6; neighbours 12 Mg at 3.16–3.18 Å
Mg ×12; neighbours 12 Mg at 3.16–3.21 Å
Mg ×2; neighbours 12 Mg at 3.17–3.19 Å
Mg ×12; neighbours 12 Mg at 3.17 Å
Mg ×6; neighbours 12 Mg at 3.17 Å
Mg ×6; neighbours 12 Mg at 3.17 Å
Mg ×6; neighbours 12 Mg at 3.17 Å
Mg ×6; neighbours 12 Mg at 3.17 Å
Mg ×3; neighbours 12 Mg at 3.17 Å
Mg ×3; neighbours 12 Mg at 3.17 Å
Mg ×6; neighbours 12 Mg at 3.17 Å
Mg ×6; neighbours 12 Mg at 3.17 Å
Mg ×1; neighbours 12 Mg at 3.17 Å
Mg ×3; neighbours 12 Mg at 3.17 Å
Mg ×3; neighbours 12 Mg at 3.17 Å
Cr ×1; neighbours 12 Mg at 3.10 Å
Volume 3391.6 Å³ per formula unit, formation energy 91 kJ/mol